## Crystal structures (computed, from a machine-learned potential, ±0.05 eV/atom)

C6AsNF4
Space group P2_1/c (No. 14), 48 atoms in the conventional cell
Cell: a = 8.953 Å, b = 8.216 Å, c = 9.647 Å, β = 98.94 °
As ×4 at 0.7073 0.4522 0.2095
C ×4 at 0.7358 0.3715 0.4094
C ×4 at 0.7389 0.6977 0.2269
C ×4 at 0.8098 0.7638 0.4736
C ×4 at 0.7828 0.7616 0.5923
C ×4 at 0.9746 0.8361 0.3208
C ×4 at 0.0916 0.9027 0.3052
N ×4 at 0.8454 0.7633 0.3429
F ×4 at 0.8660 0.4123 0.4879
F ×4 at 0.7313 0.2081 0.4016
F ×4 at 0.6240 0.4192 0.4767
F ×4 at 0.5988 0.7618 0.2381
Volume 175.3 Å³ per formula unit, formation energy -0.132 eV/atom

In3Ti2Br9
Space group P6_3mc (No. 186), 28 atoms in the conventional cell
Cell: a = 7.314 Å, c = 17.853 Å
Ti ×2 at 0.3333 0.6667 0.6648
Ti ×2 at 0.6667 0.3333 0.3298
In ×2 at 0.3333 0.6667 0.4505
In ×2 at 0.6667 0.3333 0.5570
In ×2 at 0.0000 0.0000 0.2790
Br ×6 at 0.0015 0.5007 0.2484
Br ×6 at 0.6608 0.8304 0.5850
Br ×6 at 0.3397 0.1698 0.4118
Volume 413.6 Å³ per formula unit, formation energy -1.128 eV/atom
Same arrangement of atoms: In3Ti2Cl9

Pd2HgPb
Space group Cm (No. 8), 8 atoms in the conventional cell
Cell: a = 10.027 Å, b = 3.308 Å, c = 4.542 Å, β = 106.34 °
Hg ×2 at 0.9913 0.0000 0.9386
Pd ×2 at 0.7481 0.5000 0.8038
Pd ×2 at 0.0028 0.5000 0.4498
Pb ×2 at 0.7581 0.0000 0.3079
Volume 72.3 Å³ per formula unit, formation energy -0.264 eV/atom

Cs2LaAuCl6
Space group Fm-3m (No. 225), 40 atoms in the conventional cell
Cell: a = 10.883 Å
Cs ×8 at 0.7500 0.2500 0.2500
La ×4 at 0.5000 0.0000 0.5000
Au ×4 at 0.0000 0.0000 0.5000
Cl ×24 at 0.7520 0.0000 0.5000
Volume 322.2 Å³ per formula unit, formation energy -1.979 eV/atom
Same arrangement of atoms: Ba2MnUO6, TbEu2NbO6, Ba2MnSnO6, Sr2InWO6

KBaBiWO6
Space group F-43m (No. 216), 40 atoms in the conventional cell
Cell: a = 8.445 Å
K ×4 at 0.7500 0.2500 0.2500
Ba ×4 at 0.7500 0.2500 0.7500
Bi ×4 at 0.5000 0.5000 0.5000
W ×4 at 0.5000 0.5000 0.0000
O ×24 at 0.7731 0.0000 0.0000
Volume 150.6 Å³ per formula unit, formation energy -2.226 eV/atom
Same arrangement of atoms: KEuFeZrO6, NaCaGdWO6, NaCaCeBiO6, SrNdZrTiO6

Mg6CoCu
Space group Amm2 (No. 38), 16 atoms in the conventional cell
Cell: a = 4.451 Å, b = 7.877 Å, c = 8.405 Å
Mg ×4 at 0.0000 0.2443 0.1234
Mg ×4 at 0.5000 0.1983 0.8766
Mg ×2 at 0.5000 0.5000 0.0719
Mg ×2 at 0.5000 0.5000 0.6878
Co ×2 at 0.0000 0.5000 0.8781
Cu ×2 at 0.0000 0.5000 0.3604
Volume 147.3 Å³ per formula unit, formation energy 0.098 eV/atom

Mg4Si7
Space group Pm (No. 6), 22 atoms in the conventional cell
Cell: a = 6.840 Å, b = 3.880 Å, c = 15.301 Å, β = 96.31 °
Mg ×1 at 0.1644 0.0000 0.0153
Mg ×1 at 0.9434 0.5000 0.4841
Mg ×1 at 0.0975 0.0000 0.3366
Mg ×1 at 0.8302 0.0000 0.6396
Mg ×1 at 0.9898 0.5000 0.8244
Mg ×1 at 0.0382 0.5000 0.1624
Mg ×1 at 0.6114 0.0000 0.4186
Mg ×1 at 0.2692 0.0000 0.5669
Si ×1 at 0.7909 0.5000 0.9691
Si ×1 at 0.4060 0.5000 0.1012
Si ×1 at 0.8045 0.0000 0.0611
Si ×1 at 0.4420 0.5000 0.9483
Si ×1 at 0.5843 0.5000 0.5499
Si ×1 at 0.3124 0.5000 0.4399
Si ×1 at 0.3510 0.0000 0.1969
Si ×1 at 0.5813 0.0000 0.7729
Si ×1 at 0.1003 0.5000 0.6592
Si ×1 at 0.7891 0.5000 0.3003
Si ×1 at 0.7011 0.0000 0.2026
Si ×1 at 0.3197 0.0000 0.8624
Si ×1 at 0.4506 0.5000 0.6914
Si ×1 at 0.4226 0.5000 0.3004
Volume 201.8 Å³ per formula unit, formation energy 0.141 eV/atom

BaZrN2
Space group P4/nmm (No. 129), 8 atoms in the conventional cell, origin choice 2
Cell: a = 4.151 Å, c = 8.363 Å
Ba ×2 at 0.7500 0.7500 0.1539
Zr ×2 at 0.2500 0.2500 0.4124
N ×2 at 0.7500 0.7500 0.8255
N ×2 at 0.7500 0.2500 0.5000
Volume 72.0 Å³ per formula unit, formation energy -1.433 eV/atom
Same arrangement of atoms: BaSnN2, SrTiN2, BaHfN2, CaCrN2